## Li2CoFe3O8 polymorphs (computed, ±7 meV/atom)

A) P2_13, 131.8 Å³ per formula unit, energy above the lowest 61 meV/atom; a = 8.079 Å
   Li: 4 to 6 O at 1.92–2.07 Å
   Fe: 6 O at 1.84–1.94 Å
   Co: 4 O at 1.91–1.94 Å
   O: 2 to 3 Fe at 1.84–1.94 Å, 0 to 2 Li at 1.92–2.07 Å, 0 to 1 Co at 1.91–1.94 Å
B) Cmc2_1, 131.2 Å³ per formula unit, energy above the lowest 61 meV/atom; a = 5.743 Å, b = 9.995 Å, c = 9.145 Å
   Li: 4 O at 1.73–1.94 Å
   Fe: 6 O at 1.84–2.06 Å
   Co: 6 O at 1.90–1.98 Å
   O: 0 to 1 Co at 1.90–1.98 Å, 1 Li at 1.73–1.94 Å, 2 to 3 Fe at 1.84–2.06 Å
C) P4_32_12, 131.9 Å³ per formula unit, energy above the lowest 1 meV/atom; a = 8.067 Å, c = 8.106 Å
   Li: 4 O at 1.90–1.94 Å
   Fe: 6 O at 1.86–2.05 Å
   Co: 6 O at 1.90 Å
   O: 2 to 3 Fe at 1.86–2.05 Å, 0 to 1 Co at 1.90 Å, 1 Li at 1.90–1.94 Å
D) P1, 135.2 Å³ per formula unit, energy above the lowest 56 meV/atom; a = 8.142 Å, b = 8.143 Å, c = 8.157 Å, α = 90.1 °, β = 90.4 °, γ = 90.1 °
   Li: 4 to 6 O at 1.90–2.17 Å
   Fe: 6 O at 1.76–2.07 Å
   Co: 4 O at 1.82–1.93 Å
   O: 2 to 3 Fe at 1.76–2.07 Å, 0 to 2 Li at 1.90–2.17 Å, 0 to 1 Co at 1.82–1.93 Å
E) C2/m, 137.1 Å³ per formula unit, energy above the lowest 43 meV/atom; a = 10.086 Å, b = 5.722 Å, c = 5.021 Å, β = 108.8 °
   Li: 6 O at 2.08–2.11 Å
   Fe: 6 O at 1.87–2.04 Å
   Co: 6 O at 1.90 Å
   O: 2 to 3 Fe at 1.87–2.04 Å, 0 to 1 Co at 1.90 Å, 1 to 2 Li at 2.08–2.11 Å
F) P4_32_12, 135.8 Å³ per formula unit, energy above the lowest 1 meV/atom; a = 8.175 Å, c = 8.130 Å
   Li: 4 O at 1.93–1.96 Å
   Fe: 6 O at 1.86–2.06 Å
   Co: 6 O at 1.90 Å
   O: 2 to 3 Fe at 1.86–2.06 Å, 0 to 1 Co at 1.90 Å, 1 Li at 1.93–1.96 Å
G) P1, 132.9 Å³ per formula unit, energy above the lowest 0 meV/atom; a = 8.089 Å, b = 8.096 Å, c = 8.118 Å, α = 89.8 °, β = 89.8 °, γ = 89.8 °
   Li: 4 O at 1.89–1.98 Å
   Fe: 6 O at 1.85–2.07 Å
   Co: 6 O at 1.89–1.92 Å
   O: 2 to 3 Fe at 1.85–2.07 Å, 0 to 1 Co at 1.89–1.92 Å, 1 Li at 1.89–1.98 Å
H) P1, 136.4 Å³ per formula unit, energy above the lowest 58 meV/atom; a = 8.148 Å, b = 8.182 Å, c = 8.184 Å, α = 89.9 °, β = 89.9 °, γ = 89.9 °
   Li: 4 to 6 O at 1.90–2.16 Å
   Fe: 6 O at 1.75–2.09 Å
   Co: 4 O at 1.82–1.93 Å
   O: 2 to 3 Fe at 1.75–2.09 Å, 0 to 2 Li at 1.90–2.16 Å, 0 to 1 Co at 1.82–1.93 Å